# Relaxed crystal structures (computed, ±1.2 kcal/mol per atom)

### W2H2O7
Space group Cc (No. 9), 44 atoms in the conventional cell
Cell: a = 10.274 Å, b = 10.162 Å, c = 7.210 Å, β = 134.55 °
H ×4 at 0.0216 0.6832 0.4067; neighbours 1 O at 0.96 Å
H ×4 at 0.1200 0.5516 0.5115; neighbours 1 O at 0.96 Å
W ×4 at 0.3628 0.2585 0.7026; neighbours 6 O at 1.77–2.13 Å
W ×4 at 0.1405 0.0290 0.7774; neighbours 6 O at 1.79–2.05 Å
O ×4 at 0.1420 0.0597 0.0237; neighbours 2 W at 1.79–2.05 Å
O ×4 at 0.1344 0.6856 0.9984; neighbours 2 W at 1.77–2.13 Å
O ×4 at 0.8232 0.3682 0.3801; neighbours 2 W at 1.79–2.05 Å
O ×4 at 0.4582 0.3802 0.6467; neighbours 2 W at 1.79–2.05 Å
O ×4 at 0.4578 0.3693 0.0149; neighbours 2 W at 1.79–2.05 Å
O ×4 at 0.8189 0.3770 0.0052; neighbours 2 W at 1.80–2.05 Å
O ×4 at 0.1418 0.6451 0.5327; neighbours 2 H at 0.96 Å
Volume 134.1 Å³ per formula unit, formation energy -471 kcal/mol

### RuAu3
Space group P6_3/mmc (No. 194), 8 atoms in the conventional cell
Cell: a = 5.710 Å, c = 4.597 Å
Ru ×2 at 0.6667 0.3333 0.2500; neighbours 12 Au at 2.82–2.85 Å
Au ×6 at 0.3373 0.1686 0.7500; neighbours 4 Ru at 2.82–2.85 Å, 8 Au at 2.82–2.89 Å
Volume 64.9 Å³ per formula unit, formation energy 37 kcal/mol

### MgDy2Cd
Space group Fm-3m (No. 225), 16 atoms in the conventional cell
Cell: a = 7.447 Å
Dy ×8 at 0.7500 0.7500 0.7500; neighbours 4 Cd at 3.22 Å, 4 Mg at 3.22 Å, 6 Dy at 3.72 Å
Mg ×4 at 0.0000 0.5000 0.5000; neighbours 8 Dy at 3.22 Å
Cd ×4 at 0.0000 0.0000 0.5000; neighbours 8 Dy at 3.22 Å
Volume 103.2 Å³ per formula unit, formation energy -21 kcal/mol

### Y3Ge4
Space group Cmcm (No. 63), 28 atoms in the conventional cell
Cell: a = 4.035 Å, b = 10.607 Å, c = 14.177 Å
Y ×4 at 0.5000 0.4548 0.7500; neighbours 9 Ge at 2.89–3.58 Å, 8 Y at 3.72–4.04 Å
Y ×8 at 0.0000 0.3302 0.0969; neighbours 9 Ge at 2.96–3.76 Å, 9 Y at 3.72–4.53 Å
Ge ×4 at 0.0000 0.2269 0.7500; neighbours 2 Ge at 2.58 Å, 7 Y at 2.89–3.15 Å
Ge ×4 at 0.0000 0.0000 0.0000; neighbours 4 Ge at 2.84 Å, 8 Y at 3.03–3.76 Å
Ge ×8 at 0.0000 0.3805 0.8915; neighbours 3 Ge at 2.58–2.84 Å, 6 Y at 2.95–3.07 Å
Volume 151.7 Å³ per formula unit, formation energy -142 kcal/mol

### Er2Pd6B
Space group P4/mmm (No. 123), 9 atoms in the conventional cell
Cell: a = 4.218 Å, c = 7.955 Å
Er ×2 at 0.5000 0.5000 0.7405; neighbours 12 Pd at 2.85–2.98 Å, 6 Er at 3.83–4.22 Å
B ×1 at 0.0000 0.0000 0.0000; neighbours 6 Pd at 2.08–2.11 Å
Pd ×2 at 0.0000 0.0000 0.7380; neighbours 1 B at 2.08 Å, 8 Pd at 2.83–2.97 Å, 4 Er at 2.98 Å
Pd ×2 at 0.0000 0.5000 0.0000; neighbours 2 B at 2.11 Å, 4 Er at 2.95 Å, 8 Pd at 2.97–2.98 Å
Pd ×2 at 0.0000 0.5000 0.5000; neighbours 8 Pd at 2.83–2.98 Å, 4 Er at 2.85 Å
Volume 141.5 Å³ per formula unit, formation energy -176 kcal/mol

### NiH8C4N3O6
Space group Pna2_1 (No. 33), 88 atoms in the conventional cell
Cell: a = 8.010 Å, b = 8.683 Å, c = 11.547 Å
Ni ×4 at 0.9738 0.9996 0.7563; neighbours 6 O at 2.04–2.07 Å
H ×4 at 0.9530 0.0693 0.0073; neighbours 1 C at 1.09 Å
H ×4 at 0.8037 0.4982 0.8836; neighbours 1 N at 1.01 Å
H ×4 at 0.1717 0.5015 0.1211; neighbours 1 N at 1.03 Å
H ×4 at 0.6312 0.8184 0.7782; neighbours 1 C at 1.10 Å
H ×4 at 0.3014 0.7712 0.1792; neighbours 1 C at 1.10 Å
H ×4 at 0.9038 0.6767 0.9143; neighbours 1 N at 1.02 Å
H ×4 at 0.0795 0.6813 0.0798; neighbours 1 N at 1.03 Å
H ×4 at 0.0915 0.2840 0.0192; neighbours 1 N at 1.02 Å
C ×4 at 0.7182 0.7532 0.7237; neighbours 1 H at 1.10 Å, 2 O at 1.25 Å
C ×4 at 0.2982 0.7730 0.2743; neighbours 1 H at 1.10 Å, 2 O at 1.25 Å
C ×4 at 0.9883 0.9480 0.0061; neighbours 1 H at 1.09 Å, 2 O at 1.26 Å
C ×4 at 0.9902 0.4903 0.0001; neighbours 3 N at 1.32–1.37 Å
N ×4 at 0.9767 0.3328 0.0059; neighbours 1 H at 1.02 Å, 1 C at 1.37 Å
N ×4 at 0.8895 0.5613 0.9274; neighbours 2 H at 1.01 Å, 1 C at 1.32 Å
N ×4 at 0.0922 0.5646 0.0701; neighbours 2 H at 1.03 Å, 1 C at 1.32 Å
O ×4 at 0.6855 0.6135 0.7035; neighbours 1 C at 1.26 Å, 1 Ni at 2.05 Å
O ×4 at 0.3699 0.6644 0.3272; neighbours 1 C at 1.26 Å, 1 Ni at 2.07 Å
O ×4 at 0.9868 0.8782 0.9105; neighbours 1 C at 1.26 Å, 1 Ni at 2.07 Å
O ×4 at 0.0270 0.8836 0.1004; neighbours 1 C at 1.26 Å, 1 Ni at 2.07 Å
O ×4 at 0.8458 0.8193 0.6859; neighbours 1 C at 1.25 Å, 1 Ni at 2.04 Å
O ×4 at 0.2247 0.8825 0.3230; neighbours 1 C at 1.25 Å, 1 Ni at 2.04 Å
Volume 200.8 Å³ per formula unit, formation energy -324 kcal/mol